Relaxed crystal structures (computed, from a machine-learned potential, ±0.7 kcal/mol per atom)

### LiFeF3
Space group P2_13 (No. 198), 20 atoms in the conventional cell
Cell: a = 5.982 Å
Li ×4 at 0.3770 0.3770 0.3770
Fe ×4 at 0.6636 0.6636 0.6636
F ×12 at 0.5097 0.2306 0.1265
Volume 53.5 Å³ per formula unit, formation energy -314 kcal/mol
Same arrangement of atoms: LiVF3, LiSbO3, LiMnF3

### LiFeF4
Space group C2/m (No. 12), 48 atoms in the conventional cell
Cell: a = 14.948 Å, b = 3.847 Å, c = 12.338 Å, β = 123.94 °
Li ×4 at 0.1752 0.0000 0.6669
Li ×4 at 0.3490 0.0000 0.1698
Fe ×4 at 0.4499 0.5000 0.6225
Fe ×4 at 0.3537 0.5000 0.8532
F ×4 at 0.4705 0.0000 0.6424
F ×4 at 0.4084 0.5000 0.7434
F ×4 at 0.8154 0.0000 0.4743
F ×4 at 0.3431 0.0000 0.8342
F ×4 at 0.2037 0.5000 0.7104
F ×4 at 0.3014 0.5000 0.9587
F ×4 at 0.3960 0.5000 0.2377
F ×2 at 0.5000 0.5000 0.0000
F ×2 at 0.5000 0.5000 0.5000
Volume 73.6 Å³ per formula unit, formation energy -379 kcal/mol

### LiFeF5
Space group C2/c (No. 15), 28 atoms in the conventional cell
Cell: a = 8.369 Å, b = 5.760 Å, c = 7.512 Å, β = 118.59 °
Li ×4 at 0.5000 0.9733 0.7500
Fe ×4 at 0.5000 0.5000 0.5000
F ×8 at 0.2342 0.9532 0.6379
F ×8 at 0.5375 0.2114 0.9538
F ×4 at 0.0000 0.1169 0.7500
Volume 79.5 Å³ per formula unit, formation energy -378 kcal/mol

### LiFe2F7
Space group P2_1/m (No. 11), 20 atoms in the conventional cell
Cell: a = 4.954 Å, b = 9.161 Å, c = 5.790 Å, β = 96.51 °
Li ×2 at 0.8134 0.7500 0.1398
Fe ×4 at 0.1487 0.5966 0.6770
F ×2 at 0.4282 0.7500 0.6984
F ×4 at 0.2660 0.0487 0.8749
F ×4 at 0.2110 0.4930 0.3984
F ×2 at 0.0072 0.2500 0.5493
F ×2 at 0.9833 0.2500 0.1157
Volume 130.6 Å³ per formula unit, formation energy -593 kcal/mol